# Relaxed crystal structures (calculated, from a machine-learned potential, ±0.03 eV/atom)

### Li7Mn3FeP6O24
Space group P1 (No. 1), 41 atoms in the conventional cell
Cell: a = 8.311 Å, b = 8.358 Å, c = 8.440 Å, α = 64.80 °, β = 62.18 °, γ = 61.04 °
Li ×1 at 0.1021 0.3790 0.8079; neighbours 4 O at 1.92–2.04 Å
Li ×1 at 0.3355 0.7362 0.8400; neighbours 4 O at 1.93–2.12 Å
Li ×1 at 0.2990 0.7440 0.4340; neighbours 4 O at 1.99–2.19 Å
Li ×1 at 0.9239 0.0289 0.0045; neighbours 3 O at 2.04–2.30 Å
Li ×1 at 0.7672 0.1626 0.6268; neighbours 4 O at 1.94–2.23 Å
Li ×1 at 0.5905 0.2467 0.2881; neighbours 4 O at 1.95–2.13 Å
Li ×1 at 0.9119 0.6100 0.1984; neighbours 4 O at 1.93–1.99 Å
Mn ×1 at 0.1558 0.1414 0.5543; neighbours 6 O at 1.91–2.27 Å
Mn ×1 at 0.6503 0.6451 0.0442; neighbours 6 O at 1.88–2.35 Å
Mn ×1 at 0.3705 0.3406 0.9613; neighbours 5 O at 2.05–2.23 Å
Fe ×1 at 0.8553 0.8579 0.4381; neighbours 6 O at 1.93–2.11 Å
P ×1 at 0.0111 0.7699 0.7733; neighbours 4 O at 1.52–1.54 Å
P ×1 at 0.4620 0.0465 0.7267; neighbours 4 O at 1.52–1.56 Å
P ×1 at 0.7581 0.4700 0.7331; neighbours 4 O at 1.51–1.56 Å
P ×1 at 0.2508 0.5514 0.2556; neighbours 4 O at 1.51–1.55 Å
P ×1 at 0.5443 0.9401 0.2636; neighbours 4 O at 1.52–1.55 Å
P ×1 at 0.9700 0.2386 0.2318; neighbours 4 O at 1.51–1.56 Å
O ×1 at 0.4921 0.8450 0.8494; neighbours 1 P at 1.52 Å, 1 Li at 1.96 Å, 1 Mn at 2.18 Å
O ×1 at 0.8058 0.4678 0.8920; neighbours 1 P at 1.56 Å, 1 Mn at 1.93 Å, 1 Li at 2.04 Å
O ×1 at 0.8651 0.7142 0.9643; neighbours 1 P at 1.54 Å, 1 Mn at 1.88 Å, 1 Li at 1.93 Å
O ×1 at 0.0805 0.8981 0.7938; neighbours 1 P at 1.54 Å, 2 Li at 2.00–2.04 Å, 1 Mn at 2.27 Å
O ×1 at 0.1823 0.5991 0.7114; neighbours 1 P at 1.52 Å, 2 Li at 1.97–2.12 Å
O ×1 at 0.8992 0.8847 0.6346; neighbours 1 P at 1.53 Å, 1 Fe at 1.97 Å, 1 Li at 2.02 Å
O ×1 at 0.2468 0.1393 0.7282; neighbours 1 P at 1.56 Å, 1 Mn at 1.93 Å, 1 Li at 1.99 Å
O ×1 at 0.5049 0.1673 0.7842; neighbours 1 P at 1.52 Å, 1 Li at 1.94 Å, 1 Mn at 2.07 Å
O ×1 at 0.5451 0.5040 0.7882; neighbours 1 P at 1.51 Å, 1 Li at 1.93 Å, 1 Mn at 2.08 Å
O ×1 at 0.2250 0.3766 0.4067; neighbours 1 P at 1.51 Å, 1 Mn at 2.02 Å
O ×1 at 0.1393 0.7308 0.3260; neighbours 1 P at 1.54 Å, 1 Fe at 1.98 Å, 1 Li at 1.99 Å
O ×1 at 0.3903 0.9346 0.4602; neighbours 1 P at 1.55 Å, 1 Mn at 1.97 Å, 1 Li at 2.19 Å
O ×1 at 0.5963 0.0511 0.5232; neighbours 1 P at 1.55 Å, 1 Li at 1.97 Å, 1 Fe at 1.98 Å
O ×1 at 0.8806 0.2684 0.7025; neighbours 1 P at 1.55 Å, 1 Li at 1.98 Å, 1 Mn at 2.01 Å
O ×1 at 0.8232 0.6155 0.5607; neighbours 1 P at 1.51 Å, 1 Fe at 1.93 Å
O ×1 at 0.4705 0.5164 0.1862; neighbours 1 P at 1.55 Å, 1 Mn at 1.90 Å, 1 Li at 1.95 Å
O ×1 at 0.5074 0.8177 0.1984; neighbours 1 P at 1.54 Å, 1 Mn at 1.92 Å, 1 Li at 2.03 Å
O ×1 at 0.7576 0.8504 0.2605; neighbours 1 P at 1.55 Å, 2 Li at 1.93–2.30 Å, 1 Fe at 2.04 Å
O ×1 at 0.0496 0.1431 0.3959; neighbours 1 P at 1.55 Å, 1 Mn at 1.91 Å, 1 Li at 2.23 Å
O ×1 at 0.7986 0.4210 0.2680; neighbours 1 P at 1.53 Å, 1 Li at 1.96 Å, 1 Mn at 2.35 Å
O ×1 at 0.8953 0.1021 0.2277; neighbours 1 P at 1.56 Å, 2 Li at 2.10–2.12 Å, 1 Fe at 2.11 Å
O ×1 at 0.1279 0.2763 0.0493; neighbours 1 P at 1.51 Å, 1 Li at 1.92 Å, 1 Mn at 2.05 Å
O ×1 at 0.1921 0.5803 0.0953; neighbours 1 P at 1.53 Å, 2 Li at 1.99–2.12 Å, 1 Mn at 2.23 Å
O ×1 at 0.5214 0.1424 0.1463; neighbours 1 P at 1.52 Å, 1 Mn at 2.09 Å, 1 Li at 2.13 Å
Volume 438.3 Å³ per formula unit, formation energy -2.484 eV/atom

### Li4Mn3FeP4O16
Space group Cm (No. 8), 112 atoms in the conventional cell
Cell: a = 20.702 Å, b = 12.080 Å, c = 4.694 Å, β = 90.01 °
Li ×4 at 0.8742 0.6234 0.5026; neighbours 6 O at 2.07–2.20 Å
Li ×4 at 0.8748 0.8740 0.5013; neighbours 6 O at 2.08–2.19 Å
Li ×4 at 0.1236 0.3747 0.9965; neighbours 6 O at 2.07–2.20 Å
Li ×4 at 0.6255 0.6241 1.0000; neighbours 6 O at 2.08–2.18 Å
Mn ×4 at 0.7650 0.7492 0.0274; neighbours 6 O at 2.11–2.27 Å
Mn ×4 at 0.0150 0.2504 0.4728; neighbours 6 O at 2.11–2.28 Å
Mn ×2 at 0.2342 0.5000 0.5260; neighbours 6 O at 2.12–2.25 Å
Mn ×2 at 0.4851 0.5000 0.9728; neighbours 6 O at 2.12–2.25 Å
Fe ×2 at 0.7345 0.5000 0.5307; neighbours 6 O at 2.06–2.23 Å
Fe ×2 at 0.9836 0.5000 0.9704; neighbours 6 O at 2.06–2.23 Å
P ×2 at 0.3295 0.5000 0.0904; neighbours 4 O at 1.52–1.55 Å
P ×2 at 0.8282 0.5000 0.0923; neighbours 4 O at 1.52–1.55 Å
P ×2 at 0.0776 0.5000 0.4062; neighbours 4 O at 1.52–1.55 Å
P ×2 at 0.5800 0.5000 0.4114; neighbours 4 O at 1.52–1.55 Å
P ×4 at 0.1707 0.7512 0.5862; neighbours 4 O at 1.52–1.55 Å
P ×4 at 0.9207 0.7484 0.9139; neighbours 4 O at 1.52–1.55 Å
O ×2 at 0.3982 0.5000 0.2145; neighbours 1 P at 1.54 Å, 2 Li at 2.09 Å, 1 Mn at 2.13 Å
O ×2 at 0.8974 0.5000 0.2109; neighbours 1 P at 1.54 Å, 2 Li at 2.08 Å, 1 Fe at 2.11 Å
O ×4 at 0.7935 0.6009 0.2291; neighbours 1 P at 1.55 Å, 1 Mn at 2.11 Å, 1 Li at 2.12 Å, 1 Fe at 2.23 Å
O ×4 at 0.2945 0.6011 0.2232; neighbours 1 P at 1.55 Å, 2 Mn at 2.12–2.25 Å, 1 Li at 2.14 Å
O ×4 at 0.9219 0.7496 0.2373; neighbours 1 P at 1.52 Å, 2 Li at 2.18–2.20 Å, 1 Mn at 2.22 Å
O ×4 at 0.1719 0.2497 0.2628; neighbours 1 P at 1.52 Å, 2 Li at 2.18–2.20 Å, 1 Mn at 2.22 Å
O ×4 at 0.0430 0.6010 0.2704; neighbours 1 P at 1.55 Å, 1 Mn at 2.11 Å, 1 Li at 2.13 Å, 1 Fe at 2.23 Å
O ×4 at 0.0450 0.1010 0.2776; neighbours 1 P at 1.55 Å, 2 Mn at 2.12–2.25 Å, 1 Li at 2.13 Å
O ×2 at 0.6489 0.5000 0.2892; neighbours 1 P at 1.54 Å, 2 Li at 2.08 Å, 1 Fe at 2.10 Å
O ×2 at 0.1467 0.5000 0.2857; neighbours 1 P at 1.54 Å, 2 Li at 2.09 Å, 1 Mn at 2.13 Å
O ×4 at 0.1022 0.7509 0.7121; neighbours 1 P at 1.54 Å, 2 Li at 2.07 Å, 1 Mn at 2.13 Å
O ×4 at 0.2060 0.3495 0.7202; neighbours 1 P at 1.55 Å, 2 Mn at 2.12–2.24 Å, 1 Li at 2.16 Å
O ×4 at 0.7059 0.3531 0.7162; neighbours 1 P at 1.55 Å, 1 Fe at 2.06 Å, 1 Li at 2.15 Å, 1 Mn at 2.27 Å
O ×2 at 0.5778 0.5000 0.7349; neighbours 1 P at 1.52 Å, 2 Li at 2.18 Å, 1 Mn at 2.22 Å
O ×2 at 0.0756 0.5000 0.7300; neighbours 1 P at 1.52 Å, 2 Li at 2.20 Å, 1 Fe at 2.21 Å
O ×2 at 0.3278 0.5000 0.7668; neighbours 1 P at 1.52 Å, 2 Li at 2.19 Å, 1 Mn at 2.24 Å
O ×2 at 0.8257 0.5000 0.7685; neighbours 1 P at 1.52 Å, 2 Li at 2.19 Å, 1 Fe at 2.19 Å
O ×4 at 0.9559 0.3534 0.7841; neighbours 1 P at 1.55 Å, 1 Fe at 2.06 Å, 1 Li at 2.16 Å, 1 Mn at 2.28 Å
O ×4 at 0.9559 0.8491 0.7797; neighbours 1 P at 1.55 Å, 2 Mn at 2.12–2.24 Å, 1 Li at 2.15 Å
O ×4 at 0.8522 0.7483 0.7880; neighbours 1 P at 1.54 Å, 2 Li at 2.07 Å, 1 Mn at 2.13 Å
Volume 293.5 Å³ per formula unit, formation energy -2.539 eV/atom

### Li5Mn2Fe3P6O24
Space group P1 (No. 1), 40 atoms in the conventional cell
Cell: a = 8.376 Å, b = 8.456 Å, c = 8.551 Å, α = 61.09 °, β = 61.11 °, γ = 62.08 °
Li ×1 at 0.2339 0.6490 0.8673; neighbours 5 O at 2.08–2.12 Å
Li ×1 at 0.8064 0.3256 0.1430; neighbours 5 O at 1.89–2.47 Å
Li ×1 at 0.3187 0.1550 0.8442; neighbours 4 O at 1.87–2.16 Å
Li ×1 at 0.1358 0.8105 0.3259; neighbours 4 O at 1.82–2.16 Å
Li ×1 at 0.1571 0.1650 0.1915; neighbours 3 O at 1.86–1.89 Å
Mn ×1 at 0.9902 0.0060 0.0017; neighbours 6 O at 2.13–2.25 Å
Mn ×1 at 0.5168 0.4988 0.4897; neighbours 6 O at 2.16–2.32 Å
Fe ×1 at 0.8565 0.8558 0.8455; neighbours 6 O at 1.91–2.13 Å
Fe ×1 at 0.6458 0.6477 0.6460; neighbours 6 O at 1.90–2.05 Å
Fe ×1 at 0.3599 0.3437 0.3443; neighbours 6 O at 1.88–2.19 Å
P ×1 at 0.9479 0.5455 0.2477; neighbours 4 O at 1.50–1.56 Å
P ×1 at 0.5612 0.2441 0.9516; neighbours 4 O at 1.51–1.55 Å
P ×1 at 0.2507 0.9382 0.5398; neighbours 4 O at 1.49–1.56 Å
P ×1 at 0.7378 0.0440 0.4684; neighbours 4 O at 1.51–1.57 Å
P ×1 at 0.4445 0.7427 0.0336; neighbours 4 O at 1.52–1.56 Å
P ×1 at 0.0507 0.4665 0.7406; neighbours 4 O at 1.51–1.56 Å
O ×1 at 0.9019 0.5609 0.6449; neighbours 1 P at 1.51 Å, 1 Fe at 1.91 Å
O ×1 at 0.6248 0.9078 0.5596; neighbours 1 P at 1.51 Å, 1 Fe at 1.90 Å
O ×1 at 0.9687 0.7268 0.0709; neighbours 1 P at 1.56 Å, 1 Li at 2.10 Å, 1 Fe at 2.13 Å, 1 Mn at 2.21 Å
O ×1 at 0.4568 0.6621 0.9014; neighbours 1 P at 1.52 Å, 1 Fe at 2.01 Å, 1 Li at 2.08 Å
O ×1 at 0.9510 0.3918 0.2038; neighbours 1 P at 1.50 Å, 2 Li at 1.89 Å
O ×1 at 0.7523 0.6002 0.3981; neighbours 1 P at 1.54 Å, 1 Fe at 2.03 Å, 1 Mn at 2.16 Å
O ×1 at 0.7396 0.0662 0.9497; neighbours 1 P at 1.55 Å, 1 Fe at 1.99 Å, 1 Mn at 2.13 Å
O ×1 at 0.6004 0.3953 0.7512; neighbours 1 P at 1.55 Å, 1 Fe at 2.02 Å, 1 Mn at 2.30 Å
O ×1 at 0.8095 0.0238 0.6116; neighbours 1 P at 1.52 Å, 1 Fe at 1.91 Å
O ×1 at 0.4020 0.7385 0.5848; neighbours 1 P at 1.56 Å, 1 Fe at 2.05 Å, 1 Li at 2.08 Å, 1 Mn at 2.17 Å
O ×1 at 0.8975 0.0191 0.2825; neighbours 1 P at 1.54 Å, 2 Li at 2.00–2.18 Å, 1 Mn at 2.18 Å
O ×1 at 0.6300 0.7797 0.9730; neighbours 1 P at 1.52 Å, 1 Fe at 1.92 Å
O ×1 at 0.3827 0.2083 0.9917; neighbours 1 P at 1.51 Å, 2 Li at 1.87 Å
O ×1 at 0.0967 0.9374 0.7378; neighbours 1 P at 1.55 Å, 1 Fe at 2.07 Å, 1 Li at 2.12 Å, 1 Mn at 2.25 Å
O ×1 at 0.6055 0.2538 0.4119; neighbours 1 P at 1.57 Å, 1 Li at 2.09 Å, 1 Fe at 2.10 Å, 1 Mn at 2.17 Å
O ×1 at 0.1856 0.9470 0.4004; neighbours 1 P at 1.49 Å, 2 Li at 1.82–1.86 Å
O ×1 at 0.4079 0.6044 0.2424; neighbours 1 P at 1.56 Å, 1 Fe at 2.10 Å, 1 Li at 2.16 Å, 1 Mn at 2.32 Å
O ×1 at 0.2668 0.9202 0.0354; neighbours 1 P at 1.54 Å, 2 Li at 1.95–2.08 Å, 1 Mn at 2.20 Å
O ×1 at 0.2581 0.4011 0.6057; neighbours 1 P at 1.56 Å, 1 Li at 2.16 Å, 1 Fe at 2.19 Å, 1 Mn at 2.27 Å
O ×1 at 0.0487 0.6121 0.7995; neighbours 1 P at 1.53 Å, 1 Fe at 2.01 Å, 1 Li at 2.08 Å
O ×1 at 0.5441 0.3050 0.1032; neighbours 1 P at 1.54 Å, 1 Fe at 1.96 Å, 1 Li at 2.47 Å
O ×1 at 0.0168 0.2853 0.9078; neighbours 1 P at 1.54 Å, 2 Li at 1.99–2.13 Å, 1 Mn at 2.18 Å
O ×1 at 0.3218 0.1047 0.4660; neighbours 1 P at 1.52 Å, 1 Fe at 1.88 Å
O ×1 at 0.1170 0.4873 0.3090; neighbours 1 P at 1.53 Å, 1 Fe at 1.91 Å
Volume 441.8 Å³ per formula unit, formation energy -2.402 eV/atom

### Li2MnFeP2O8
Space group P2_1/m (No. 11), 28 atoms in the conventional cell
Cell: a = 4.683 Å, b = 6.011 Å, c = 10.322 Å, β = 90.14 °
Li ×2 at 0.5000 0.0000 0.0000; neighbours 6 O at 2.07–2.20 Å
Li ×2 at 0.0000 0.5000 0.5000; neighbours 6 O at 2.08–2.16 Å
Mn ×2 at 0.9776 0.7500 0.7803; neighbours 6 O at 2.11–2.26 Å
Fe ×2 at 0.5308 0.7500 0.2815; neighbours 6 O at 2.06–2.23 Å
P ×2 at 0.5813 0.2500 0.4095; neighbours 4 O at 1.52–1.55 Å
P ×2 at 0.9082 0.2500 0.9053; neighbours 4 O at 1.52–1.55 Å
O ×2 at 0.7094 0.2500 0.5466; neighbours 1 P at 1.54 Å, 2 Li at 2.08 Å, 1 Fe at 2.10 Å
O ×2 at 0.7428 0.7500 0.5926; neighbours 1 P at 1.52 Å, 2 Li at 2.15 Å, 1 Mn at 2.23 Å
O ×2 at 0.7674 0.7500 0.0985; neighbours 1 P at 1.52 Å, 1 Fe at 2.19 Å, 2 Li at 2.20 Å
O ×2 at 0.7875 0.2500 0.0437; neighbours 1 P at 1.54 Å, 2 Li at 2.07 Å, 1 Mn at 2.12 Å
O ×4 at 0.7129 0.0468 0.3381; neighbours 1 P at 1.55 Å, 1 Fe at 2.06 Å, 1 Li at 2.16 Å, 1 Mn at 2.26 Å
O ×4 at 0.7721 0.0471 0.8359; neighbours 1 P at 1.55 Å, 1 Mn at 2.11 Å, 1 Li at 2.14 Å, 1 Fe at 2.23 Å
Volume 145.3 Å³ per formula unit, formation energy -2.487 eV/atom

### Li6Mn3FeP6O24
Space group P1 (No. 1), 40 atoms in the conventional cell
Cell: a = 8.262 Å, b = 8.285 Å, c = 8.559 Å, α = 92.52 °, β = 117.14 °, γ = 118.63 °
Li ×1 at 0.7696 0.8229 0.9468; neighbours 4 O at 1.96–2.10 Å
Li ×1 at 0.8855 0.1310 0.6179; neighbours 6 O at 2.06–2.47 Å
Li ×1 at 0.0177 0.4345 0.3261; neighbours 4 O at 1.93–2.20 Å
Li ×1 at 0.1358 0.8927 0.4012; neighbours 5 O at 2.00–2.26 Å
Li ×1 at 0.2441 0.1965 0.0713; neighbours 4 O at 1.92–2.07 Å
Li ×1 at 0.0010 0.5836 0.6943; neighbours 4 O at 1.94–2.20 Å
Mn ×1 at 0.7352 0.1620 0.8754; neighbours 6 O at 1.85–2.17 Å
Mn ×1 at 0.2992 0.3603 0.6503; neighbours 6 O at 1.89–2.29 Å
Mn ×1 at 0.7209 0.6605 0.3718; neighbours 6 O at 1.87–2.37 Å
Fe ×1 at 0.2902 0.8670 0.1476; neighbours 6 O at 1.89–2.08 Å
P ×1 at 0.4875 0.7616 0.5368; neighbours 4 O at 1.53 Å
P ×1 at 0.7982 0.0268 0.2494; neighbours 4 O at 1.51–1.55 Å
P ×1 at 0.2051 0.4651 0.9490; neighbours 4 O at 1.51–1.57 Å
P ×1 at 0.8109 0.5545 0.0715; neighbours 4 O at 1.51–1.56 Å
P ×1 at 0.2331 0.9947 0.7774; neighbours 4 O at 1.51–1.55 Å
P ×1 at 0.5355 0.2659 0.4830; neighbours 4 O at 1.52–1.54 Å
O ×1 at 0.3577 0.2228 0.5238; neighbours 1 P at 1.54 Å, 1 Mn at 1.90 Å, 1 Li at 2.26 Å
O ×1 at 0.6101 0.5221 0.9011; neighbours 1 P at 1.51 Å, 1 Li at 2.10 Å, 1 Mn at 2.10 Å
O ×1 at 0.6087 0.8904 0.7383; neighbours 1 P at 1.53 Å, 1 Li at 1.98 Å, 1 Mn at 1.98 Å
O ×1 at 0.1702 0.1401 0.7179; neighbours 1 P at 1.55 Å, 1 Mn at 1.89 Å, 1 Li at 2.06 Å
O ×1 at 0.3406 0.5475 0.5161; neighbours 1 P at 1.54 Å, 1 Mn at 1.96 Å, 1 Li at 2.04 Å
O ×1 at 0.3364 0.8087 0.3924; neighbours 1 P at 1.53 Å, 1 Fe at 2.08 Å, 1 Li at 2.11 Å
O ×1 at 0.8482 0.0631 0.0994; neighbours 1 P at 1.52 Å, 1 Li at 1.96 Å, 1 Mn at 2.11 Å
O ×1 at 0.9399 0.2154 0.4139; neighbours 1 P at 1.53 Å, 2 Li at 1.93–2.06 Å, 1 Mn at 2.29 Å
O ×1 at 0.2096 0.4714 0.7696; neighbours 1 P at 1.56 Å, 1 Mn at 1.92 Å, 2 Li at 2.20–2.47 Å
O ×1 at 0.8700 0.4081 0.0519; neighbours 1 P at 1.54 Å, 1 Mn at 1.92 Å, 1 Li at 2.03 Å
O ×1 at 0.9965 0.7655 0.1152; neighbours 1 P at 1.55 Å, 1 Fe at 2.02 Å, 2 Li at 2.07–2.11 Å
O ×1 at 0.4758 0.0922 0.8562; neighbours 1 P at 1.51 Å, 1 Mn at 1.85 Å
O ×1 at 0.5576 0.9335 0.1768; neighbours 1 P at 1.51 Å, 1 Fe at 1.89 Å
O ×1 at 0.0159 0.2526 0.9054; neighbours 1 P at 1.57 Å, 1 Mn at 1.94 Å, 2 Li at 2.06–2.13 Å
O ×1 at 0.1489 0.6121 0.9673; neighbours 1 P at 1.52 Å, 1 Fe at 1.98 Å, 1 Li at 2.02 Å
O ×1 at 0.8051 0.5427 0.2500; neighbours 1 P at 1.56 Å, 1 Mn at 1.94 Å, 1 Li at 2.20 Å
O ×1 at 0.0938 0.8076 0.6129; neighbours 1 P at 1.53 Å, 2 Li at 1.94–2.09 Å, 1 Mn at 2.37 Å
O ×1 at 0.1831 0.9544 0.9286; neighbours 1 P at 1.53 Å, 1 Li at 2.01 Å, 1 Fe at 2.01 Å
O ×1 at 0.6897 0.2176 0.6177; neighbours 1 P at 1.52 Å, 1 Li at 2.06 Å, 1 Mn at 2.17 Å
O ×1 at 0.6806 0.4823 0.5083; neighbours 1 P at 1.54 Å, 1 Mn at 1.92 Å, 1 Li at 2.04 Å
O ×1 at 0.8589 0.8808 0.3130; neighbours 1 P at 1.55 Å, 1 Mn at 1.87 Å, 1 Li at 2.00 Å
O ×1 at 0.4073 0.1411 0.2794; neighbours 1 P at 1.53 Å, 1 Li at 1.92 Å, 1 Fe at 2.01 Å
O ×1 at 0.4042 0.4946 0.1189; neighbours 1 P at 1.51 Å, 1 Li at 2.07 Å, 1 Mn at 2.13 Å
O ×1 at 0.6707 0.8029 0.5049; neighbours 1 P at 1.54 Å, 1 Mn at 1.91 Å, 1 Li at 2.25 Å
Volume 431.0 Å³ per formula unit, formation energy -2.455 eV/atom

### Li4Mn3Fe3P6O24
Space group P1 (No. 1), 40 atoms in the conventional cell
Cell: a = 8.128 Å, b = 8.407 Å, c = 8.550 Å, α = 117.61 °, β = 92.32 °, γ = 118.04 °
Li ×1 at 0.9028 0.1299 0.3873; neighbours 5 O at 1.94–2.29 Å
Li ×1 at 0.1056 0.8762 0.6054; neighbours 5 O at 1.97–2.20 Å
Li ×1 at 0.7469 0.4709 0.8932; neighbours 4 O at 1.93–2.01 Å
Li ×1 at 0.3355 0.2076 0.2877; neighbours 4 O at 2.01–2.39 Å
Mn ×1 at 0.6440 0.6904 0.3349; neighbours 6 O at 2.07–2.62 Å
Mn ×1 at 0.8464 0.2994 0.1517; neighbours 6 O at 1.84–2.20 Å
Mn ×1 at 0.3710 0.3600 0.6923; neighbours 5 O at 2.04–2.33 Å
Fe ×1 at 0.9507 0.9379 0.9330; neighbours 5 O at 2.03–2.47 Å
Fe ×1 at 0.1650 0.7038 0.8541; neighbours 6 O at 1.90–2.11 Å
Fe ×1 at 0.4978 0.9913 0.4918; neighbours 6 O at 2.01–2.43 Å
P ×1 at 0.2448 0.5439 0.4600; neighbours 4 O at 1.52–1.54 Å
P ×1 at 0.9607 0.2048 0.7555; neighbours 4 O at 1.52 Å
P ×1 at 0.5840 0.8004 0.0472; neighbours 4 O at 1.52–1.57 Å
P ×1 at 0.4315 0.1912 0.9626; neighbours 4 O at 1.51–1.57 Å
P ×1 at 0.0385 0.7903 0.2403; neighbours 4 O at 1.51–1.56 Å
P ×1 at 0.7551 0.4666 0.5355; neighbours 4 O at 1.52–1.57 Å
O ×1 at 0.1086 0.1472 0.6936; neighbours 1 P at 1.52 Å, 1 Li at 2.03 Å, 1 Mn at 2.04 Å
O ×1 at 0.6081 0.6126 0.9403; neighbours 1 P at 1.53 Å, 1 Li at 1.93 Å, 1 Mn at 2.09 Å
O ×1 at 0.2361 0.3635 0.4733; neighbours 1 P at 1.54 Å, 2 Li at 2.01–2.29 Å, 1 Mn at 2.15 Å
O ×1 at 0.1127 0.4337 0.2603; neighbours 1 P at 1.54 Å, 1 Mn at 1.84 Å
O ×1 at 0.1748 0.6610 0.6088; neighbours 1 P at 1.53 Å, 1 Fe at 1.97 Å, 1 Li at 2.14 Å
O ×1 at 0.4511 0.7129 0.4856; neighbours 1 P at 1.52 Å, 1 Mn at 2.09 Å, 1 Fe at 2.16 Å
O ×1 at 0.8927 0.1309 0.8884; neighbours 1 P at 1.54 Å, 1 Fe at 2.07 Å, 1 Mn at 2.20 Å
O ×1 at 0.7834 0.0941 0.5856; neighbours 1 P at 1.54 Å, 1 Fe at 2.02 Å, 1 Li at 2.06 Å, 1 Mn at 2.62 Å
O ×1 at 0.5727 0.1601 0.0505; neighbours 1 P at 1.53 Å, 1 Mn at 1.88 Å
O ×1 at 0.5412 0.8309 0.2266; neighbours 1 P at 1.52 Å, 1 Fe at 2.18 Å, 1 Mn at 2.20 Å
O ×1 at 0.2154 0.9891 0.8876; neighbours 1 P at 1.57 Å, 2 Fe at 2.08–2.10 Å, 1 Li at 2.10 Å
O ×1 at 0.8968 0.5431 0.1283; neighbours 1 P at 1.54 Å, 1 Li at 1.97 Å, 1 Mn at 2.00 Å
O ×1 at 0.0578 0.4469 0.8534; neighbours 1 P at 1.52 Å, 1 Fe at 1.91 Å
O ×1 at 0.7904 0.0029 0.1000; neighbours 1 P at 1.57 Å, 1 Fe at 2.03 Å, 1 Li at 2.12 Å, 1 Mn at 2.12 Å
O ×1 at 0.4814 0.2028 0.7947; neighbours 1 P at 1.54 Å, 1 Li at 1.99 Å, 1 Mn at 2.33 Å, 1 Fe at 2.42 Å
O ×1 at 0.4208 0.7558 0.9076; neighbours 1 P at 1.52 Å, 1 Fe at 1.90 Å
O ×1 at 0.2108 0.8780 0.4021; neighbours 1 P at 1.53 Å, 1 Li at 1.97 Å, 1 Fe at 2.01 Å
O ×1 at 0.1236 0.8652 0.1089; neighbours 1 P at 1.56 Å, 2 Fe at 2.11–2.47 Å, 1 Li at 2.15 Å
O ×1 at 0.5397 0.3067 0.5107; neighbours 1 P at 1.55 Å, 1 Li at 2.01 Å, 1 Mn at 2.14 Å, 1 Fe at 2.43 Å
O ×1 at 0.8183 0.3264 0.4037; neighbours 1 P at 1.52 Å, 1 Li at 2.02 Å, 1 Mn at 2.09 Å
O ×1 at 0.8744 0.5990 0.7494; neighbours 1 P at 1.57 Å, 1 Li at 2.01 Å, 2 Fe at 2.07–2.25 Å
O ×1 at 0.7850 0.6375 0.4989; neighbours 1 P at 1.52 Å, 1 Mn at 2.10 Å, 1 Li at 2.20 Å
O ×1 at 0.4310 0.3770 0.1182; neighbours 1 P at 1.51 Å, 1 Mn at 2.07 Å, 1 Li at 2.39 Å
O ×1 at 0.9159 0.8810 0.3138; neighbours 1 P at 1.51 Å, 1 Li at 1.94 Å, 1 Mn at 2.11 Å
Volume 431.3 Å³ per formula unit, formation energy -2.368 eV/atom